## Crystal structures (computed, ±0.04 eV per atom)

Ce2U3O10
Space group C2/m (No. 12), 30 atoms in the conventional cell
Cell: a = 12.096 Å, b = 5.415 Å, c = 8.552 Å, β = 134.91 °
Ce ×4 at 0.6995 0.0000 0.7997; neighbours 8 O at 2.36 Å
U ×4 at 0.9007 0.0000 0.6008; neighbours 8 O at 2.32 Å
U ×2 at 0.0000 0.5000 0.0000; neighbours 8 O at 2.32–2.34 Å
O ×8 at 0.0964 0.2500 0.8988; neighbours 2 U at 2.32 Å, 2 Ce at 2.36 Å
O ×8 at 0.8003 0.7469 0.6976; neighbours 3 U at 2.33 Å, 1 Ce at 2.37 Å
O ×4 at 0.5000 0.2561 0.5000; neighbours 2 U at 2.32 Å, 2 Ce at 2.36 Å
Volume 198.4 Å³ per formula unit, formation energy -57.11 eV per formula unit

CeUO4
Space group P4/mmm (No. 123), 6 atoms in the conventional cell
Cell: a = 3.824 Å, c = 5.408 Å
Ce ×1 at 0.0000 0.0000 0.0000; neighbours 8 O at 2.35 Å
U ×1 at 0.5000 0.5000 0.5000; neighbours 8 O at 2.33 Å
O ×4 at 0.5000 0.0000 0.7466; neighbours 2 U at 2.33 Å, 2 Ce at 2.35 Å
Volume 79.1 Å³ per formula unit, formation energy -22.87 eV per formula unit
Same arrangement of atoms: SmPaO4, BaCaI4, ErPaO4, TbPaO4

Ce3UO8
Space group R-3m (No. 166), 36 atoms in the conventional cell
Cell: a = 3.820 Å, c = 37.352 Å
Ce ×6 at 0.6667 0.3333 0.5830; neighbours 8 O at 2.32–2.37 Å
Ce ×3 at 0.0000 0.0000 0.5000; neighbours 8 O at 2.34 Å
U ×3 at 0.3333 0.6667 0.6667; neighbours 8 O at 2.31–2.33 Å
O ×6 at 0.3333 0.6667 0.4792; neighbours 4 Ce at 2.32–2.34 Å
O ×6 at 0.6667 0.3333 0.3952; neighbours 1 U at 2.31 Å, 3 Ce at 2.35 Å
O ×6 at 0.6667 0.3333 0.6465; neighbours 3 U at 2.33 Å, 1 Ce at 2.37 Å
O ×6 at 0.0000 0.0000 0.5625; neighbours 4 Ce at 2.33 Å
Volume 157.4 Å³ per formula unit, formation energy -45.78 eV per formula unit
Same arrangement of atoms: Ce3SnO8

Ce4UO10
Space group R-3m (No. 166), 45 atoms in the conventional cell
Cell: a = 3.819 Å, c = 46.678 Å
Ce ×6 at 0.3333 0.6667 0.0670; neighbours 8 O at 2.32–2.37 Å
Ce ×6 at 0.6667 0.3333 0.1334; neighbours 8 O at 2.33 Å
U ×3 at 0.6667 0.3333 0.3333; neighbours 8 O at 2.31–2.33 Å
O ×6 at 0.6667 0.3333 0.2838; neighbours 1 U at 2.31 Å, 3 Ce at 2.35 Å
O ×6 at 0.0000 0.0000 0.1500; neighbours 4 Ce at 2.33 Å
O ×6 at 0.3333 0.6667 0.2166; neighbours 4 Ce at 2.32 Å
O ×6 at 0.3333 0.6667 0.0162; neighbours 3 U at 2.33 Å, 1 Ce at 2.37 Å
O ×6 at 0.6667 0.3333 0.0834; neighbours 4 Ce at 2.33 Å
Volume 196.5 Å³ per formula unit, formation energy -57.20 eV per formula unit
Same arrangement of atoms: Ce4ZrO10, Ce4SnO10